Crystal structures (computed, ±0.03 eV per atom)

Ag6S2IBr
Space group P1 (No. 1), 10 atoms in the conventional cell
Cell: a = 6.625 Å, b = 6.817 Å, c = 6.838 Å, α = 119.55 °, β = 118.12 °, γ = 90.39 °
Ag ×1 at 0.0059 0.4651 0.0378; neighbours 2 S at 2.52 Å, 1 I at 3.06 Å, 2 Br at 3.22–3.42 Å
Ag ×1 at 0.5308 0.0749 0.0374; neighbours 2 S at 2.53 Å, 1 Br at 2.89 Å, 2 I at 3.26–3.42 Å
Ag ×1 at 0.4588 0.4812 0.4794; neighbours 2 S at 2.46 Å, 1 I at 3.14 Å, 1 Br at 3.27 Å
Ag ×1 at 0.8888 0.9189 0.3558; neighbours 2 S at 2.54 Å, 1 Br at 2.75 Å, 1 I at 3.02 Å
Ag ×1 at 0.5605 0.0339 0.5695; neighbours 2 S at 2.44 Å, 2 I at 3.27–3.66 Å, 1 Br at 3.36 Å
Ag ×1 at 0.1651 0.6125 0.7466; neighbours 2 S at 2.55 Å, 1 Br at 2.71 Å, 1 I at 2.98 Å
S ×1 at 0.7840 0.2996 0.5450; neighbours 6 Ag at 2.45–2.56 Å
S ×1 at 0.2566 0.7891 0.5329; neighbours 6 Ag at 2.44–2.55 Å
I ×1 at 0.0178 0.0152 0.0362; neighbours 8 Ag at 2.98–3.66 Å
Br ×1 at 0.5238 0.5016 0.0434; neighbours 7 Ag at 2.71–3.42 Å
Volume 225.1 Å³ per formula unit, formation energy -1.98 eV per formula unit

NaTaO3
Space group P1 (No. 1), 40 atoms in the conventional cell
Cell: a = 7.347 Å, b = 7.376 Å, c = 12.231 Å, α = 90.20 °, β = 104.37 °, γ = 119.52 °
Na ×1 at 0.0142 0.5149 0.4755; neighbours 5 O at 2.23–2.36 Å
Na ×1 at 0.9685 0.2382 0.2329; neighbours 4 O at 2.22–2.28 Å
Na ×1 at 0.4458 0.2353 0.2406; neighbours 5 O at 2.29–2.65 Å
Na ×1 at 0.4528 0.7161 0.2491; neighbours 5 O at 2.32–2.68 Å
Na ×1 at 0.9829 0.7497 0.7700; neighbours 7 O at 2.29–2.96 Å
Na ×1 at 0.5194 0.4911 0.5109; neighbours 6 O at 2.34–3.05 Å
Na ×1 at 0.5139 0.2452 0.7428; neighbours 8 O at 2.39–2.92 Å
Na ×1 at 0.5062 0.9973 0.9754; neighbours 7 O at 2.20–2.95 Å
Ta ×1 at 0.9982 0.0091 0.0025; neighbours 6 O at 1.88–2.16 Å
Ta ×1 at 0.9819 0.7528 0.2493; neighbours 5 O at 1.85–2.06 Å
Ta ×1 at 0.4876 0.5089 0.0034; neighbours 6 O at 1.91–2.17 Å
Ta ×1 at 0.5255 0.0315 0.4767; neighbours 6 O at 1.85–2.13 Å
Ta ×1 at 0.9944 0.2566 0.7442; neighbours 6 O at 1.84–2.12 Å
Ta ×1 at 0.4146 0.6904 0.7023; neighbours 5 O at 1.83–2.50 Å
Ta ×1 at 0.9810 0.4904 0.0056; neighbours 6 O at 1.90–2.10 Å
Ta ×1 at 0.0387 0.0469 0.4927; neighbours 5 O at 1.82–2.00 Å
O ×1 at 0.9112 0.2085 0.0405; neighbours 2 Ta at 1.96 Å, 2 Na at 2.27–2.48 Å
O ×1 at 0.9548 0.7811 0.3986; neighbours 2 Ta at 1.91–2.00 Å, 1 Na at 2.36 Å
O ×1 at 0.3069 0.2224 0.0479; neighbours 2 Ta at 1.94–2.03 Å, 2 Na at 2.31–2.95 Å
O ×1 at 0.7194 0.9330 0.4463; neighbours 2 Ta at 1.98 Å, 2 Na at 2.60–3.05 Å
O ×1 at 0.6697 0.5969 0.1825; neighbours 2 Ta at 1.93–2.17 Å, 2 Na at 2.45–2.57 Å
O ×1 at 0.9587 0.0433 0.8477; neighbours 2 Ta at 1.88–1.98 Å, 1 Na at 2.46 Å
O ×1 at 0.3101 0.8818 0.3314; neighbours 2 Ta at 1.94–2.06 Å, 2 Na at 2.32–2.65 Å
O ×1 at 0.2981 0.5935 0.0512; neighbours 2 Ta at 1.98 Å, 2 Na at 2.36–2.88 Å
O ×1 at 0.9329 0.4123 0.8480; neighbours 2 Ta at 1.90–1.98 Å, 2 Na at 2.56–2.63 Å
O ×1 at 0.3875 0.7524 0.5524; neighbours 2 Ta at 1.88–2.13 Å, 2 Na at 2.33–2.64 Å
O ×1 at 0.0188 0.5474 0.1808; neighbours 2 Ta at 1.89–2.10 Å, 2 Na at 2.24–2.68 Å
O ×1 at 0.6497 0.2893 0.4252; neighbours 1 Ta at 1.85 Å, 3 Na at 2.26–2.47 Å
O ×1 at 0.6116 0.5994 0.7070; neighbours 1 Ta at 1.86 Å, 3 Na at 2.29–2.42 Å
O ×1 at 0.6746 0.4034 0.9804; neighbours 2 Ta at 1.95 Å, 2 Na at 2.61–2.85 Å
O ×1 at 0.7210 0.1427 0.6423; neighbours 2 Ta at 1.84–2.05 Å, 1 Na at 2.54 Å
O ×1 at 0.1090 0.2777 0.4207; neighbours 1 Ta at 1.82 Å, 3 Na at 2.22–2.54 Å
O ×1 at 0.0498 0.9949 0.1829; neighbours 2 Ta at 1.85–2.16 Å, 2 Na at 2.28–2.45 Å
O ×1 at 0.3237 0.4427 0.8452; neighbours 3 Ta at 1.92–2.50 Å, 1 Na at 2.92 Å
O ×1 at 0.3323 0.0967 0.5340; neighbours 2 Ta at 1.93–1.97 Å, 2 Na at 2.52–2.59 Å
O ×1 at 0.0725 0.0961 0.6517; neighbours 2 Ta at 1.91–2.00 Å, 2 Na at 2.77–2.81 Å
O ×1 at 0.4493 0.9097 0.7926; neighbours 1 Ta at 1.83 Å, 3 Na at 2.20–2.96 Å
O ×1 at 0.6936 0.7907 0.9917; neighbours 2 Ta at 1.91–1.98 Å, 1 Na at 2.49 Å
O ×1 at 0.0605 0.7834 0.9892; neighbours 2 Ta at 1.95–1.97 Å, 2 Na at 2.58–2.90 Å
O ×1 at 0.1029 0.4956 0.6610; neighbours 2 Ta at 1.93–1.95 Å, 2 Na at 2.23–2.87 Å
Volume 69.1 Å³ per formula unit, formation energy -13.88 eV per formula unit